## Crystal structure (calculated, ±3 kJ/mol per atom)

Na3Hf2Nb2Si3P3O24
Space group P1 (No. 1), 111 atoms in the conventional cell
Cell: a = 8.797 Å, b = 8.831 Å, c = 22.235 Å, α = 90.23 °, β = 90.18 °, γ = 119.71 °
Na: neighbours 6 to 8 O at 2.31–3.04 Å
Hf: neighbours 6 O at 1.94–2.21 Å
Nb: neighbours 6 O at 1.87–2.09 Å
Si: neighbours 4 O at 1.59–1.67 Å
P: neighbours 4 O at 1.52–1.54 Å
O: neighbours 0 to 1 P at 1.52–1.54 Å, 0 to 1 Nb at 1.87–2.09 Å, 0 to 1 Si at 1.59–1.67 Å, 0 to 2 Na at 2.31–3.04 Å, 0 to 1 Hf at 1.94–2.21 Å
Volume 500.0 Å³ per formula unit, formation energy −10632 kJ/mol